Relaxed crystal structures (computed, machine-learned potential, ±5 kJ/mol per atom)

YHoHg2
Space group Fm-3m (No. 225), 16 atoms in the conventional cell
Cell: a = 7.309 Å
Y ×4 at 0.0000 0.5000 0.0000; neighbours 8 Hg at 3.17 Å, 6 Ho at 3.65 Å
Ho ×4 at 0.0000 0.0000 0.0000; neighbours 8 Hg at 3.17 Å, 6 Y at 3.65 Å
Hg ×8 at 0.7500 0.7500 0.7500; neighbours 4 Y at 3.17 Å, 4 Ho at 3.17 Å
Volume 97.6 Å³ per formula unit, formation energy -255 kJ/mol
Same arrangement of atoms: CeSmTl2, RbKAu2, NaPrTl2, MgBe2Os

YbHoHg2
Space group Fm-3m (No. 225), 16 atoms in the conventional cell
Cell: a = 7.332 Å
Yb ×4 at 0.5000 0.5000 0.5000; neighbours 8 Hg at 3.17 Å, 6 Ho at 3.67 Å
Ho ×4 at 0.0000 0.0000 0.0000; neighbours 8 Hg at 3.17 Å, 6 Yb at 3.67 Å
Hg ×8 at 0.2500 0.7500 0.2500; neighbours 4 Ho at 3.17 Å, 4 Yb at 3.17 Å
Volume 98.5 Å³ per formula unit, formation energy -250 kJ/mol
Same arrangement of atoms: CeSmZn2, Li2LuIn, Be2OsCo, Li2AgBi